Solid-state reactions, energies at 0 K (calculated)

2 ThO2 + Ta2O5 -> Th2Ta2O9
Formation energies (eV): ThO2 -12.791; Ta2O5 -21.479; Th2Ta2O9 -46.875.
ΔE = 1×(-46.875) − 2×(-12.791) − 1×(-21.479) ≈ 0.19 ± 0.2 eV

2 KF + AlF3 -> K2AlF5
Formation energies (eV): KF -5.8877; AlF3 -15.7026; K2AlF5 -28.4142.
ΔE = 1×(-28.4142) − 2×(-5.8877) − 1×(-15.7026) ≈ -0.94 ± 0.06 eV

WO3 + MoO3 -> MoWO6
Formation energies (eV): WO3 -8.819; MoO3 -7.804; MoWO6 -16.527.
ΔE = 1×(-16.527) − 1×(-8.819) − 1×(-7.804) ≈ 0.10 ± 0.13 eV

K2O + ThO2 -> K2ThO3
Formation energies (eV): K2O -3.63; ThO2 -12.79; K2ThO3 -17.20.
ΔE = 1×(-17.20) − 1×(-3.63) − 1×(-12.79) = -0.78 ± 0.1 eV

2 Ho2Se3 + FeSe -> Ho4FeSe7
Formation energies (eV): Ho2Se3 -10.76; FeSe -0.59; Ho4FeSe7 -21.97.
ΔE = 1×(-21.97) − 2×(-10.76) − 1×(-0.59) = 0.14 ± 0.4 eV

5 Fe2O3 + Li2O -> 2 LiFe5O8
Formation energies (eV): Fe2O3 -8.605; Li2O -6.229; LiFe5O8 -25.188.
ΔE = 2×(-25.188) − 5×(-8.605) − 1×(-6.229) ≈ -1.12 ± 0.5 eV